LiTaWO6 polymorphs (computed, from a machine-learned potential, ±6 kJ/mol)

A) C2, 137.2 Å³ per formula unit, relative energy 0.0 kJ/mol; a = 10.440 Å, b = 10.486 Å, c = 10.027 Å, β = 90.0 °
   Li: 3 O at 1.90–2.09 Å
   Ta: 6 O at 1.85–2.21 Å
   W: 6 O at 1.76–2.14 Å
   O: 0 to 2 Ta at 1.85–2.21 Å, 0 to 2 W at 1.76–2.14 Å, 0 to 1 Li at 1.90–2.09 Å
B) Cc, 140.2 Å³ per formula unit, relative energy 0.2 kJ/mol; a = 10.280 Å, b = 10.290 Å, c = 7.248 Å, β = 133.0 °
   Li: 2 O at 1.90–1.93 Å
   Ta: 6 O at 1.85–2.17 Å
   W: 6 O at 1.75–2.23 Å
   O: 0 to 1 Li at 1.90–1.93 Å, 0 to 2 W at 1.75–2.23 Å, 0 to 2 Ta at 1.85–2.17 Å